Relaxed crystal structures (calculated, ±3 kJ/mol per atom)

### KNdMnWO6
Space group P2_1 (No. 4), 20 atoms in the conventional cell
Cell: a = 5.560 Å, b = 5.618 Å, c = 8.115 Å, β = 90.62 °
K ×2 at 0.2449 0.7531 0.5015
Nd ×2 at 0.2539 0.8166 0.0000
Mn ×2 at 0.7441 0.7779 0.7463
W ×2 at 0.7618 0.7700 0.2525
O ×2 at 0.5501 0.0331 0.1905
O ×2 at 0.5173 0.0660 0.8116
O ×2 at 0.9683 0.4630 0.7440
O ×2 at 0.9396 0.4849 0.2579
O ×2 at 0.8334 0.7437 0.0042
O ×2 at 0.7084 0.7750 0.4743
Volume 126.7 Å³ per formula unit, formation energy -2611 kJ/mol

### K3Mn4O8
Space group P1 (No. 1), 60 atoms in the conventional cell
Cell: a = 6.209 Å, b = 10.080 Å, c = 12.939 Å, α = 71.94 °, β = 85.74 °, γ = 85.22 °
K ×1 at 0.7467 0.7031 0.7536
K ×1 at 0.7504 0.7002 0.2509
K ×1 at 0.4820 0.0733 0.7491
K ×1 at 0.0230 0.3923 0.2480
K ×1 at 0.4808 0.0554 0.2503
K ×1 at 0.2482 0.7036 0.2517
K ×1 at 0.2351 0.7847 0.7494
K ×1 at 0.0017 0.4110 0.7509
K ×1 at 0.9726 0.0812 0.7467
K ×1 at 0.9803 0.0601 0.2483
K ×1 at 0.4922 0.4196 0.7492
K ×1 at 0.5255 0.3998 0.2530
Mn ×1 at 0.2429 0.7477 0.0010
Mn ×1 at 0.2386 0.7413 0.4980
Mn ×1 at 0.7348 0.2481 0.9995
Mn ×1 at 0.7463 0.2393 0.5022
Mn ×1 at 0.7449 0.7470 0.0016
Mn ×1 at 0.7449 0.7398 0.5012
Mn ×1 at 0.2310 0.2487 0.9964
Mn ×1 at 0.2394 0.2411 0.4967
Mn ×1 at 0.9925 0.9965 0.0006
Mn ×1 at 0.9904 0.9880 0.5041
Mn ×1 at 0.4839 0.4985 0.9990
Mn ×1 at 0.4935 0.4919 0.4956
Mn ×1 at 0.4988 0.9967 0.0057
Mn ×1 at 0.4925 0.9881 0.5053
Mn ×1 at 0.9811 0.4997 0.9961
Mn ×1 at 0.9941 0.4923 0.4957
O ×1 at 0.7573 0.9482 0.9254
O ×1 at 0.7566 0.9403 0.4273
O ×1 at 0.2189 0.4395 0.9124
O ×1 at 0.2247 0.4361 0.4067
O ×1 at 0.2195 0.9431 0.9114
O ×1 at 0.2194 0.9344 0.4153
O ×1 at 0.7157 0.4381 0.9106
O ×1 at 0.7603 0.4416 0.4183
O ×1 at 0.9754 0.6913 0.9156
O ×1 at 0.9737 0.6830 0.4132
O ×1 at 0.5017 0.1948 0.9244
O ×1 at 0.4755 0.1789 0.4165
O ×1 at 0.4776 0.6928 0.9157
O ×1 at 0.4792 0.6855 0.4146
O ×1 at 0.9645 0.1877 0.9125
O ×1 at 0.9712 0.1770 0.4156
O ×1 at 0.0109 0.7978 0.5869
O ×1 at 0.0121 0.8105 0.0868
O ×1 at 0.5091 0.3003 0.5833
O ×1 at 0.5039 0.3011 0.0868
O ×1 at 0.5067 0.7946 0.5861
O ×1 at 0.5094 0.8079 0.0859
O ×1 at 0.0139 0.3033 0.5830
O ×1 at 0.9681 0.2980 0.0743
O ×1 at 0.2276 0.5399 0.5723
O ×1 at 0.2593 0.5539 0.0898
O ×1 at 0.7600 0.0454 0.5916
O ×1 at 0.7611 0.0569 0.0873
O ×1 at 0.7653 0.5462 0.5857
O ×1 at 0.7607 0.5549 0.0891
O ×1 at 0.2256 0.0394 0.5813
O ×1 at 0.2269 0.0501 0.0752
Volume 191.6 Å³ per formula unit, formation energy -2887 kJ/mol